## Iodides of Rb (computed, ±3 kJ/mol per atom of the compound)

| compound | I per Rb | formation energy per Rb (kJ/mol) | formation energy per I (kJ/mol) |
| --- | --- | --- | --- |
| RbI | 1.00 | -333 | -333 |
| RbI3 | 3.00 | -344 | -115 |

RbI + I2 → RbI3: -10 ± 8 kJ/mol, or -5 per I

* * *

## Oxides of Re (±0.7 kcal/mol per atom of the compound)

compound: ReO2, ReO3, Re2O7
O per Re: 2.00, 3.00, 3.50
formation energy per Re (kcal/mol): -107, -145, -154
formation energy per O (kcal/mol): -53, -48, -44

2 ReO2 + O2 → 2 ReO3: -77 ± 4 kcal/mol, or -39 per O

* * *

## Fluorides of Re (±0.03 eV per atom of the compound)

compound	F per Re	formation energy per Re (eV)	formation energy per F (eV)
ReF6	6.00	-14.39	-2.40
ReF7	7.00	-15.41	-2.20

2 ReF6 + F2 -> 2 ReF7: -2.04 ± 0.3 eV, or -1.02 per F